Crystal structures (computed, from a machine-learned potential, ±0.03 eV/atom)

MgSiO3
Space group R-3 (No. 148), 30 atoms in the conventional cell
Cell: a = 4.710 Å, c = 13.490 Å
Mg ×6 at 0.6667 0.3333 0.9736; neighbours 6 O at 1.98–2.16 Å
Si ×6 at 0.0000 0.0000 0.8422; neighbours 6 O at 1.76–1.82 Å
O ×18 at 0.0475 0.3448 0.9070; neighbours 2 Si at 1.76–1.82 Å, 2 Mg at 1.98–2.16 Å
Volume 43.2 Å³ per formula unit, formation energy -3.130 eV/atom
Same arrangement of atoms: CaGeO3, NaNbO3, CaTiO3, MgMnO3

---

MgSiO6
Space group R-3m (No. 166), 24 atoms in the conventional cell
Cell: a = 4.916 Å, c = 14.803 Å
Mg ×3 at 0.6667 0.3333 0.3333; neighbours 6 O at 2.05 Å
Si ×3 at 0.3333 0.6667 0.1667; neighbours 6 O at 1.71 Å
O ×18 at 0.4830 0.9660 0.2438; neighbours 1 Si at 1.71 Å, 1 Mg at 2.05 Å
Volume 103.2 Å³ per formula unit, formation energy -0.985 eV/atom

---

MgSiO3
Space group Cmcm (No. 63), 20 atoms in the conventional cell
Cell: a = 2.672 Å, b = 9.047 Å, c = 6.622 Å
Mg ×4 at 0.5000 0.2599 0.2500; neighbours 8 O at 2.02–2.27 Å
Si ×4 at 0.0000 0.5000 0.5000; neighbours 6 O at 1.78 Å
O ×8 at 0.0000 0.1263 0.4441; neighbours 2 Si at 1.80 Å, 3 Mg at 2.21–2.27 Å
O ×4 at 0.0000 0.4273 0.2500; neighbours 2 Si at 1.78 Å, 2 Mg at 2.02 Å
Volume 40.0 Å³ per formula unit, formation energy -2.991 eV/atom

---

MgSiO3
Space group Pbca (No. 61), 80 atoms in the conventional cell
Cell: a = 5.152 Å, b = 18.159 Å, c = 8.772 Å
Mg ×8 at 0.1363 0.1240 0.3455; neighbours 6 O at 2.00–2.15 Å
Mg ×8 at 0.6433 0.1233 0.5127; neighbours 6 O at 1.99–2.41 Å
Si ×8 at 0.9508 0.2283 0.6582; neighbours 4 O at 1.58–1.66 Å
Si ×8 at 0.2003 0.0266 0.6627; neighbours 4 O at 1.58–1.67 Å
O ×8 at 0.3934 0.4473 0.3064; neighbours 2 Si at 1.67 Å, 1 Mg at 2.41 Å
O ×8 at 0.3121 0.4327 0.0170; neighbours 1 Si at 1.58 Å, 2 Mg at 1.99–2.04 Å
O ×8 at 0.1984 0.5623 0.1600; neighbours 1 Si at 1.62 Å, 3 Mg at 2.05–2.15 Å
O ×8 at 0.9594 0.3109 0.9969; neighbours 1 Si at 1.58 Å, 2 Mg at 2.00–2.02 Å
O ×8 at 0.1676 0.3034 0.2790; neighbours 2 Si at 1.64–1.66 Å, 1 Mg at 2.26 Å
O ×8 at 0.9679 0.3167 0.6599; neighbours 1 Si at 1.61 Å, 3 Mg at 2.02–2.14 Å
Volume 51.3 Å³ per formula unit, formation energy -3.231 eV/atom

---

MgSiO3
Space group P2/c (No. 13), 80 atoms in the conventional cell
Cell: a = 18.434 Å, b = 8.768 Å, c = 5.153 Å, β = 97.57 °
Mg ×2 at 0.5000 0.4056 0.2500; neighbours 6 O at 1.99–2.15 Å
Mg ×2 at 0.5000 0.2361 0.7500; neighbours 6 O at 2.04–2.29 Å
Mg ×4 at 0.7516 0.9044 0.3650; neighbours 6 O at 2.00–2.15 Å
Mg ×4 at 0.7527 0.2636 0.3598; neighbours 6 O at 1.99–2.45 Å
Mg ×2 at 0.0000 0.5965 0.7500; neighbours 6 O at 2.04–2.15 Å
Mg ×2 at 0.0000 0.2389 0.7500; neighbours 6 O at 1.99–2.52 Å
Si ×4 at 0.3950 0.9074 0.5203; neighbours 4 O at 1.59–1.65 Å
Si ×4 at 0.3521 0.4081 0.4957; neighbours 4 O at 1.58–1.66 Å
Si ×4 at 0.9004 0.9109 0.7744; neighbours 4 O at 1.59–1.67 Å
Si ×4 at 0.8506 0.5878 0.3431; neighbours 4 O at 1.59–1.67 Å
O ×4 at 0.3071 0.9068 0.4945; neighbours 1 Si at 1.61 Å, 3 Mg at 2.02–2.15 Å
O ×4 at 0.4372 0.7494 0.5459; neighbours 1 Si at 1.59 Å, 2 Mg at 1.99–2.04 Å
O ×4 at 0.4250 0.0278 0.7528; neighbours 2 Si at 1.64 Å, 1 Mg at 2.29 Å
O ×4 at 0.4400 0.4087 0.5530; neighbours 1 Si at 1.61 Å, 3 Mg at 2.03–2.15 Å
O ×4 at 0.3125 0.2476 0.4881; neighbours 1 Si at 1.58 Å, 2 Mg at 2.00–2.03 Å
O ×4 at 0.3208 0.4698 0.1965; neighbours 2 Si at 1.65–1.66 Å, 1 Mg at 2.26 Å
O ×4 at 0.8121 0.9096 0.7289; neighbours 1 Si at 1.61 Å, 3 Mg at 2.04–2.15 Å
O ×4 at 0.9402 0.7624 0.8989; neighbours 1 Si at 1.59 Å, 2 Mg at 1.99–2.04 Å
O ×4 at 0.9269 0.9477 0.4832; neighbours 2 Si at 1.67 Å, 1 Mg at 2.52 Å
O ×4 at 0.9392 0.5900 0.3861; neighbours 1 Si at 1.62 Å, 3 Mg at 2.05–2.15 Å
O ×4 at 0.8096 0.7342 0.2163; neighbours 1 Si at 1.59 Å, 2 Mg at 1.99–2.04 Å
O ×4 at 0.8243 0.5543 0.6357; neighbours 2 Si at 1.67 Å, 1 Mg at 2.45 Å
Volume 51.6 Å³ per formula unit, formation energy -3.224 eV/atom

---

Mg3Si2O9
Space group P1 (No. 1), 56 atoms in the conventional cell
Cell: a = 5.372 Å, b = 5.372 Å, c = 27.202 Å, α = 90.36 °, β = 95.33 °, γ = 119.07 °
Mg ×1 at 0.7385 0.8435 0.9993; neighbours 6 O at 1.96 Å
Mg ×1 at 0.4060 0.1779 0.0001; neighbours 6 O at 1.97 Å
Mg ×1 at 0.0715 0.5108 0.9996; neighbours 6 O at 1.97 Å
Mg ×1 at 0.5589 0.7585 0.7496; neighbours 6 O at 2.07–2.30 Å
Mg ×1 at 0.1847 0.0713 0.7495; neighbours 6 O at 1.93–2.21 Å
Mg ×1 at 0.9330 0.4461 0.7498; neighbours 6 O at 1.93–2.21 Å
Mg ×1 at 0.4207 0.3559 0.4994; neighbours 6 O at 1.96 Å
Mg ×1 at 0.0876 0.6898 0.5003; neighbours 6 O at 1.96 Å
Mg ×1 at 0.7541 0.0226 0.5002; neighbours 6 O at 1.96 Å
Mg ×1 at 0.9427 0.9740 0.2499; neighbours 6 O at 1.93–2.21 Å
Mg ×1 at 0.5680 0.2259 0.2502; neighbours 6 O at 1.93–2.21 Å
Mg ×1 at 0.2553 0.6000 0.2500; neighbours 6 O at 2.07–2.30 Å
Si ×1 at 0.2913 0.7786 0.8514; neighbours 4 O at 1.63 Å
Si ×1 at 0.9551 0.1128 0.8513; neighbours 4 O at 1.63 Å
Si ×1 at 0.8265 0.7388 0.6479; neighbours 4 O at 1.63 Å
Si ×1 at 0.1627 0.4046 0.6480; neighbours 4 O at 1.63 Å
Si ×1 at 0.0005 0.3032 0.3517; neighbours 4 O at 1.63 Å
Si ×1 at 0.3348 0.9670 0.3518; neighbours 4 O at 1.63 Å
Si ×1 at 0.1759 0.2332 0.1483; neighbours 4 O at 1.63 Å
Si ×1 at 0.5102 0.8970 0.1483; neighbours 4 O at 1.63 Å
O ×1 at 0.1308 0.4514 0.8695; neighbours 2 Si at 1.64 Å
O ×1 at 0.6351 0.9446 0.8698; neighbours 2 Si at 1.64 Å
O ×1 at 0.1393 0.9556 0.8701; neighbours 2 Si at 1.63 Å
O ×1 at 0.2542 0.7556 0.7911; neighbours 1 Si at 1.63 Å, 3 Mg at 1.96–2.20 Å
O ×1 at 0.9156 0.0870 0.7912; neighbours 1 Si at 1.63 Å, 3 Mg at 1.95–2.21 Å
O ×1 at 0.9837 0.0661 0.6298; neighbours 2 Si at 1.64 Å
O ×1 at 0.4828 0.5696 0.6295; neighbours 2 Si at 1.64 Å
O ×1 at 0.9819 0.5652 0.6292; neighbours 2 Si at 1.63 Å
O ×1 at 0.8637 0.7618 0.7082; neighbours 1 Si at 1.63 Å, 3 Mg at 1.96–2.20 Å
O ×1 at 0.2022 0.4304 0.7081; neighbours 1 Si at 1.63 Å, 3 Mg at 1.95–2.21 Å
O ×1 at 0.1835 0.6414 0.3702; neighbours 2 Si at 1.64 Å
O ×1 at 0.6798 0.1420 0.3699; neighbours 2 Si at 1.64 Å
O ×1 at 0.1796 0.1409 0.3705; neighbours 2 Si at 1.63 Å
O ×1 at 0.9676 0.2837 0.2916; neighbours 1 Si at 1.63 Å, 3 Mg at 1.95–2.21 Å
O ×1 at 0.2989 0.9453 0.2915; neighbours 1 Si at 1.63 Å, 3 Mg at 1.96–2.20 Å
O ×1 at 0.3241 0.5589 0.1298; neighbours 2 Si at 1.64 Å
O ×1 at 0.8310 0.0549 0.1302; neighbours 2 Si at 1.64 Å
O ×1 at 0.3347 0.0629 0.1295; neighbours 2 Si at 1.63 Å
O ×1 at 0.2117 0.2548 0.2086; neighbours 1 Si at 1.63 Å, 3 Mg at 1.96–2.20 Å
O ×1 at 0.5430 0.9162 0.2085; neighbours 1 Si at 1.63 Å, 3 Mg at 1.95–2.21 Å
O ×1 at 0.4212 0.8505 0.0290; neighbours 3 Mg at 1.97 Å
O ×1 at 0.0865 0.1840 0.0290; neighbours 3 Mg at 1.97 Å
O ×1 at 0.7548 0.5186 0.0292; neighbours 3 Mg at 1.97 Å
O ×1 at 0.3837 0.8318 0.9703; neighbours 3 Mg at 1.97 Å
O ×1 at 0.0515 0.1650 0.9704; neighbours 3 Mg at 1.97 Å
O ×1 at 0.7165 0.4969 0.9702; neighbours 3 Mg at 1.96 Å
O ×1 at 0.5725 0.3557 0.7733; neighbours 3 Mg at 1.93–2.29 Å
O ×1 at 0.5452 0.1619 0.7260; neighbours 3 Mg at 1.93–2.30 Å
O ×1 at 0.1043 0.3631 0.5293; neighbours 3 Mg at 1.97 Å
O ×1 at 0.7688 0.6955 0.5289; neighbours 3 Mg at 1.96 Å
O ×1 at 0.4372 0.0309 0.5298; neighbours 3 Mg at 1.97 Å
O ×1 at 0.0647 0.3433 0.4707; neighbours 3 Mg at 1.97 Å
O ×1 at 0.7329 0.6772 0.4701; neighbours 3 Mg at 1.97 Å
O ×1 at 0.3991 0.0089 0.4710; neighbours 3 Mg at 1.96 Å
O ×1 at 0.6815 0.6094 0.2737; neighbours 3 Mg at 1.93–2.30 Å
O ×1 at 0.8292 0.5906 0.2264; neighbours 3 Mg at 1.93–2.30 Å
Volume 170.5 Å³ per formula unit, formation energy -2.538 eV/atom

---

MgSiO3
Space group Pca2_1 (No. 29), 80 atoms in the conventional cell
Cell: a = 5.239 Å, b = 8.736 Å, c = 18.388 Å
Mg ×4 at 0.5985 0.5975 0.6867; neighbours 6 O at 2.00–2.17 Å
Mg ×4 at 0.5957 0.2410 0.6887; neighbours 6 O at 2.02–2.29 Å
Mg ×4 at 0.4582 0.9026 0.9381; neighbours 6 O at 2.00–2.17 Å
Mg ×4 at 0.9599 0.7396 0.9368; neighbours 5 O at 1.99–2.25 Å
Si ×4 at 0.0608 0.4109 0.0390; neighbours 4 O at 1.59–1.66 Å
Si ×4 at 0.1160 0.9110 0.0841; neighbours 4 O at 1.58–1.66 Å
Si ×4 at 0.2642 0.5896 0.8352; neighbours 4 O at 1.58–1.67 Å
Si ×4 at 0.7924 0.9099 0.7913; neighbours 4 O at 1.59–1.66 Å
O ×4 at 0.0678 0.4083 0.1270; neighbours 1 Si at 1.62 Å, 3 Mg at 2.04–2.17 Å
O ×4 at 0.1454 0.2588 0.9977; neighbours 1 Si at 1.59 Å, 2 Mg at 1.99–2.04 Å
O ×4 at 0.2699 0.5420 0.0119; neighbours 2 Si at 1.66 Å
O ×4 at 0.1204 0.9087 0.9966; neighbours 1 Si at 1.61 Å, 3 Mg at 2.02–2.14 Å
O ×4 at 0.9065 0.0387 0.1114; neighbours 2 Si at 1.64–1.66 Å, 1 Mg at 2.27 Å
O ×4 at 0.5835 0.2434 0.1282; neighbours 1 Si at 1.58 Å, 2 Mg at 2.00–2.02 Å
O ×4 at 0.2685 0.5887 0.7477; neighbours 1 Si at 1.61 Å, 3 Mg at 2.05–2.17 Å
O ×4 at 0.7809 0.2496 0.8748; neighbours 1 Si at 1.58 Å, 2 Mg at 2.00–2.03 Å
O ×4 at 0.9819 0.5305 0.8661; neighbours 2 Si at 1.65–1.67 Å, 1 Mg at 2.25 Å
O ×4 at 0.7874 0.9086 0.8787; neighbours 1 Si at 1.61 Å, 3 Mg at 2.03–2.17 Å
O ×4 at 0.7761 0.7510 0.7497; neighbours 1 Si at 1.59 Å, 2 Mg at 2.00 Å
O ×4 at 0.0742 0.9701 0.7621; neighbours 2 Si at 1.64–1.66 Å, 1 Mg at 2.29 Å
Volume 52.6 Å³ per formula unit, formation energy -3.223 eV/atom

---

Mg3Si2O9
Space group P1 (No. 1), 126 atoms in the conventional cell
Cell: a = 5.268 Å, b = 5.447 Å, c = 60.006 Å, α = 89.90 °, β = 89.96 °, γ = 61.09 °
Mg: neighbours 6 O at 1.92–2.52 Å
Si: neighbours 4 O at 1.62–1.65 Å
O: neighbours 0 to 2 Si at 1.62–1.65 Å, 0 to 3 Mg at 1.92–2.52 Å, 0 to 1 O at 1.57 Å
Volume 167.5 Å³ per formula unit, formation energy -2.372 eV/atom

* * *

Mg2SiO4
Space group I-42d (No. 122), 28 atoms in the conventional cell
Cell: a = 6.910 Å, c = 6.426 Å
Mg ×8 at 0.7500 0.3163 0.3750; neighbours 4 O at 1.97–2.00 Å
Si ×4 at 0.0000 0.5000 0.7500; neighbours 4 O at 1.63 Å
O ×16 at 0.3007 0.5148 0.1349; neighbours 1 Si at 1.63 Å, 2 Mg at 1.97–2.00 Å
Volume 76.7 Å³ per formula unit, formation energy -3.178 eV/atom

Mg2Si2O5
Space group Amm2 (No. 38), 18 atoms in the conventional cell
Cell: a = 5.970 Å, b = 3.493 Å, c = 9.404 Å
Mg ×2 at 0.5000 0.0000 0.6735; neighbours 4 O at 1.95–2.01 Å
Mg ×2 at 0.0000 0.0000 0.6675; neighbours 6 O at 1.97–2.15 Å
Si ×4 at 0.7313 0.5000 0.4763; neighbours 4 O at 1.61–1.79 Å
O ×4 at 0.7283 0.0000 0.5171; neighbours 2 Si at 1.79 Å, 2 Mg at 2.01–2.15 Å
O ×4 at 0.7514 0.5000 0.3051; neighbours 1 Si at 1.61 Å, 2 Mg at 1.95–1.97 Å
O ×2 at 0.0000 0.5000 0.5586; neighbours 2 Si at 1.78 Å, 2 Mg at 2.02 Å
Volume 98.1 Å³ per formula unit, formation energy -2.638 eV/atom